# Relaxed crystal structures (calculated, ±0.07 eV/atom)

### Ba8In6O17
Space group C2/m (No. 12), 62 atoms in the conventional cell
Cell: a = 6.072 Å, b = 29.274 Å, c = 6.053 Å, β = 90.34 °
Ba ×8 at 0.7437 0.9317 0.2562; neighbours 10 O at 2.66–3.44 Å
Ba ×8 at 0.7560 0.7946 0.2357; neighbours 8 O at 2.60–3.47 Å
In ×8 at 0.7706 0.6402 0.2737; neighbours 5 O at 2.02–2.17 Å
In ×4 at 0.2367 0.0000 0.2362; neighbours 5 O at 2.02–2.15 Å
O ×2 at 0.0000 0.5000 0.0000; neighbours 2 In at 2.15 Å, 4 Ba at 2.93 Å
O ×8 at 0.6850 0.7076 0.1963; neighbours 1 In at 2.09 Å, 5 Ba at 2.60–3.47 Å
O ×4 at 0.5000 0.8630 0.0000; neighbours 2 In at 2.17 Å, 4 Ba at 2.90–2.93 Å
O ×8 at 0.8082 0.5681 0.3043; neighbours 2 In at 2.08–2.13 Å, 4 Ba at 2.66–3.44 Å
O ×4 at 0.5000 0.8418 0.5000; neighbours 2 In at 2.02 Å, 4 Ba at 2.63–3.36 Å
O ×2 at 0.5000 0.5000 0.0000; neighbours 2 In at 2.02 Å, 4 Ba at 2.98 Å
O ×4 at 0.0000 0.8661 0.5000; neighbours 2 In at 2.15 Å, 4 Ba at 2.87–3.02 Å
O ×2 at 0.5000 0.5000 0.5000; neighbours 2 In at 2.15 Å, 4 Ba at 2.93 Å
Volume 538.0 Å³ per formula unit, formation energy −2.388 eV/atom

### YUCu4Si4
Space group P4/mmm (No. 123), 10 atoms in the conventional cell
Cell: a = 3.953 Å, c = 9.930 Å
Y ×1 at 0.0000 0.0000 0.5000; neighbours 8 Si at 3.03 Å, 8 Cu at 3.16 Å, 4 Y at 3.95 Å
U ×1 at 0.5000 0.5000 0.0000; neighbours 10 Si at 3.03–3.79 Å, 8 Cu at 3.19 Å, 4 U at 3.95 Å
Cu ×4 at 0.5000 0.0000 0.2517; neighbours 4 Si at 2.36–2.39 Å, 4 Cu at 2.80 Å, 2 Y at 3.16 Å, 2 U at 3.19 Å
Si ×2 at 0.0000 0.0000 0.1172; neighbours 1 Si at 2.33 Å, 4 Cu at 2.39 Å, 4 U at 3.03 Å
Si ×2 at 0.5000 0.5000 0.6180; neighbours 1 Si at 2.34 Å, 4 Cu at 2.36 Å, 4 Y at 3.03 Å, 1 U at 3.79 Å
Volume 155.2 Å³ per formula unit, formation energy −0.527 eV/atom

### PmCl2
Space group P4_2/mnm (No. 136), 6 atoms in the conventional cell
Cell: a = 6.664 Å, c = 4.502 Å
Pm ×2 at 0.0000 0.0000 0.0000; neighbours 6 Cl at 2.88–2.90 Å
Cl ×4 at 0.3058 0.3058 0.0000; neighbours 3 Pm at 2.88–2.90 Å
Volume 100.0 Å³ per formula unit, formation energy −2.429 eV/atom
Same arrangement of atoms: OsO2, NpN2, CoF2, MnF2

### Ba2GdSbO6
Space group Fm-3m (No. 225), 40 atoms in the conventional cell
Cell: a = 8.445 Å
Ba ×8 at 0.7500 0.7500 0.7500; neighbours 12 O at 2.99 Å
Gd ×4 at 0.0000 0.0000 0.0000; neighbours 6 O at 2.24 Å
Sb ×4 at 0.5000 0.0000 0.0000; neighbours 6 O at 1.98 Å
O ×24 at 0.0000 0.0000 0.2656; neighbours 1 Sb at 1.98 Å, 1 Gd at 2.24 Å, 4 Ba at 2.99 Å
Volume 150.6 Å³ per formula unit, formation energy −3.014 eV/atom
Same arrangement of atoms: Sr2CoBiO6, Sr2FeRuO6, Rb2LaAuCl6, Cs2TlInBr6

### Mg4Sc
Space group R-3m (No. 166), 15 atoms in the conventional cell
Cell: a = 3.215 Å, c = 39.212 Å
Mg ×6 at 0.3333 0.6667 0.2667; neighbours 3 Sc at 3.21 Å, 9 Mg at 3.21 Å
Mg ×6 at 0.0000 0.0000 0.1999; neighbours 12 Mg at 3.20 Å
Sc ×3 at 0.6667 0.3333 0.3333; neighbours 6 Mg at 3.21 Å, 6 Sc at 3.21 Å
Volume 117.0 Å³ per formula unit, formation energy 0.026 eV/atom
Same arrangement of atoms: CuAu4, RuNi4, NbPt4, Pd4Zn

### Cs2InBiCl6
Space group Fm-3m (No. 225), 40 atoms in the conventional cell
Cell: a = 11.129 Å
Cs ×8 at 0.2500 0.7500 0.7500; neighbours 12 Cl at 3.94 Å
In ×4 at 0.0000 0.0000 0.0000; neighbours 6 Cl at 2.87 Å
Bi ×4 at 0.5000 0.0000 0.0000; neighbours 6 Cl at 2.70 Å
Cl ×24 at 0.7424 0.0000 0.0000; neighbours 1 Bi at 2.70 Å, 1 In at 2.87 Å, 4 Cs at 3.94 Å
Volume 344.6 Å³ per formula unit, formation energy −1.556 eV/atom
Same arrangement of atoms: Cs2NaTlCl6, Sr2DyVO6, Cs2NaPrF6, Cs2LiPrI6

### Tb4Pt3Cu
Space group Pm (No. 6), 8 atoms in the conventional cell
Cell: a = 5.556 Å, b = 4.449 Å, c = 7.032 Å, β = 90.29 °
Tb ×1 at 0.6408 0.0000 0.6831; neighbours 5 Pt at 2.92–3.04 Å, 2 Cu at 2.94–2.98 Å, 10 Tb at 3.68–4.45 Å
Tb ×1 at 0.8555 0.0000 0.1806; neighbours 6 Pt at 2.88–3.01 Å, 1 Cu at 2.94 Å, 10 Tb at 3.64–4.45 Å
Tb ×1 at 0.3657 0.5000 0.3128; neighbours 5 Pt at 2.92–3.00 Å, 2 Cu at 3.01 Å, 10 Tb at 3.64–4.45 Å
Tb ×1 at 0.1388 0.5000 0.8250; neighbours 5 Pt at 2.85–2.99 Å, 2 Cu at 3.01 Å, 10 Tb at 3.65–4.45 Å
Cu ×1 at 0.1360 0.0000 0.5359; neighbours 2 Pt at 2.72 Å, 7 Tb at 2.94–3.01 Å
Pt ×1 at 0.3422 0.0000 0.0437; neighbours 7 Tb at 2.88–3.04 Å, 2 Pt at 2.89 Å
Pt ×1 at 0.8686 0.5000 0.4657; neighbours 2 Cu at 2.72 Å, 7 Tb at 2.93–3.00 Å
Pt ×1 at 0.6524 0.5000 0.9530; neighbours 7 Tb at 2.85–3.00 Å, 2 Pt at 2.89 Å
Volume 173.8 Å³ per formula unit, formation energy −0.984 eV/atom

### Ag8CaSi2O8
Space group P1 (No. 1), 19 atoms in the conventional cell
Cell: a = 5.989 Å, b = 6.151 Å, c = 8.433 Å, α = 104.94 °, β = 95.64 °, γ = 92.72 °
Ca ×1 at 0.6775 0.3825 0.8116; neighbours 5 O at 2.22–2.44 Å
Si ×1 at 0.1616 0.3165 0.7531; neighbours 4 O at 1.63–1.67 Å
Si ×1 at 0.8045 0.7628 0.2198; neighbours 4 O at 1.61–1.66 Å
Ag ×1 at 0.3375 0.8257 0.7562; neighbours 2 O at 2.13–2.16 Å
Ag ×1 at 0.0747 0.4515 0.4082; neighbours 2 O at 2.25–2.27 Å, 1 Ag at 2.61 Å
Ag ×1 at 0.6571 0.2249 0.1527; neighbours 2 O at 2.09–2.11 Å
Ag ×1 at 0.3457 0.0934 0.3961; neighbours 3 O at 2.33–2.44 Å
Ag ×1 at 0.1533 0.1745 0.1114; neighbours 2 O at 2.22 Å, 1 Ag at 2.68 Å
Ag ×1 at 0.5102 0.5295 0.4313; neighbours 1 O at 2.17 Å, 1 Ag at 2.61 Å
Ag ×1 at 0.8851 0.9130 0.6423; neighbours 2 O at 2.06–2.16 Å
Ag ×1 at 0.2941 0.6065 0.1487; neighbours 3 O at 2.30–2.46 Å, 1 Ag at 2.68 Å
O ×1 at 0.8179 0.7102 0.4038; neighbours 1 Si at 1.66 Å, 3 Ag at 2.06–2.27 Å
O ×1 at 0.3503 0.1354 0.6795; neighbours 1 Si at 1.67 Å, 2 Ag at 2.16–2.33 Å, 1 Ca at 2.41 Å
O ×1 at 0.0407 0.8780 0.1959; neighbours 1 Si at 1.61 Å, 3 Ag at 2.22–2.44 Å
O ×1 at 0.9589 0.3911 0.6403; neighbours 1 Si at 1.63 Å, 1 Ag at 2.25 Å, 1 Ca at 2.33 Å
O ×1 at 0.0092 0.1818 0.8582; neighbours 1 Si at 1.66 Å, 2 Ag at 2.16–2.23 Å, 1 Ca at 2.44 Å
O ×1 at 0.7514 0.5184 0.0831; neighbours 1 Si at 1.64 Å, 1 Ag at 2.11 Å, 1 Ca at 2.22 Å
O ×1 at 0.5921 0.9154 0.2041; neighbours 1 Si at 1.63 Å, 3 Ag at 2.09–2.46 Å
O ×1 at 0.3282 0.5389 0.8536; neighbours 1 Si at 1.64 Å, 2 Ag at 2.13–2.45 Å, 1 Ca at 2.36 Å
Volume 297.9 Å³ per formula unit, formation energy −1.306 eV/atom